Relaxed crystal structures (computed, ±0.03 eV per atom)

Li3Co3MnO8
Space group R-3m (No. 166), 45 atoms in the conventional cell
Cell: a = 5.590 Å, c = 14.206 Å
Li ×9 at 0.1667 0.3333 0.8333; neighbours 6 O at 2.09 Å
Mn ×3 at 0.0000 0.0000 0.0000; neighbours 6 O at 1.89 Å
Co ×9 at 0.8333 0.1667 0.6667; neighbours 6 O at 1.91 Å
O ×18 at 0.3281 0.1640 0.9284; neighbours 1 Mn at 1.89 Å, 2 Co at 1.92 Å, 2 Li at 2.09 Å
O ×6 at 0.3333 0.6667 0.9282; neighbours 3 Co at 1.91 Å, 3 Li at 2.10 Å
Volume 128.1 Å³ per formula unit, formation energy -26.64 eV per formula unit
Same arrangement of atoms: Li3Cu3FeO8, Li3CuFe3O8, Li3MnCr3O8, Li3Co3NiO8

Li9Co5Mn2O16
Space group Cm (No. 8), 64 atoms in the conventional cell
Cell: a = 18.901 Å, b = 2.818 Å, c = 9.760 Å, β = 94.56 °
Li ×2 at 0.6443 0.5000 0.1813; neighbours 6 O at 1.86–2.42 Å
Li ×2 at 0.8674 0.0000 0.3040; neighbours 6 O at 1.88–2.26 Å
Li ×2 at 0.6241 0.0000 0.4279; neighbours 6 O at 1.92–2.18 Å
Li ×2 at 0.8758 0.5000 0.5526; neighbours 6 O at 2.03–2.14 Å
Li ×2 at 0.6234 0.5000 0.6931; neighbours 6 O at 2.06–2.11 Å
Li ×2 at 0.8720 0.0000 0.8148; neighbours 6 O at 1.92–2.14 Å
Li ×2 at 0.6359 0.0000 0.9454; neighbours 6 O at 1.85–2.29 Å
Li ×2 at 0.8562 0.5000 0.0712; neighbours 6 O at 1.86–2.38 Å
Li ×2 at 0.7500 0.0000 0.1250; neighbours 6 O at 2.04 Å
Mn ×2 at 0.9995 0.0000 0.0013; neighbours 6 O at 1.89–1.92 Å, 2 Mn at 2.82 Å
Mn ×2 at 0.7495 0.0000 0.6245; neighbours 6 O at 1.89–1.91 Å, 2 Mn at 2.82 Å
Co ×2 at 0.5004 0.0000 0.2521; neighbours 6 O at 1.89–1.95 Å
Co ×2 at 0.7505 0.5000 0.3710; neighbours 6 O at 1.83–2.03 Å
Co ×2 at 0.5003 0.5000 0.5010; neighbours 6 O at 1.90–1.93 Å
Co ×2 at 0.9987 0.5000 0.7493; neighbours 6 O at 1.90–1.94 Å
Co ×2 at 0.7495 0.5000 0.8789; neighbours 6 O at 1.84–2.03 Å
O ×2 at 0.5538 0.0000 0.0894; neighbours 2 Mn at 1.91 Å, 1 Co at 1.95 Å, 3 Li at 2.17–2.34 Å
O ×2 at 0.8103 0.5000 0.2323; neighbours 1 Co at 1.83 Å, 5 Li at 1.86–2.05 Å
O ×2 at 0.5535 0.5000 0.3431; neighbours 3 Co at 1.91 Å, 3 Li at 2.07–2.42 Å
O ×2 at 0.8052 0.0000 0.4725; neighbours 1 Mn at 1.89 Å, 2 Co at 1.97 Å, 3 Li at 2.05–2.09 Å
O ×2 at 0.5536 0.0000 0.5949; neighbours 3 Co at 1.90–1.92 Å, 3 Li at 2.11–2.18 Å
O ×2 at 0.8056 0.5000 0.7100; neighbours 2 Mn at 1.91 Å, 1 Co at 2.03 Å, 3 Li at 2.10 Å
O ×2 at 0.5521 0.5000 0.8421; neighbours 1 Mn at 1.91 Å, 2 Co at 1.92 Å, 3 Li at 2.06–2.29 Å
O ×2 at 0.8065 0.0000 0.9553; neighbours 2 Co at 1.89 Å, 4 Li at 1.92–2.04 Å
O ×2 at 0.6936 0.0000 0.2945; neighbours 2 Co at 1.89 Å, 4 Li at 1.92–2.04 Å
O ×2 at 0.9479 0.5000 0.4094; neighbours 3 Co at 1.89 Å, 3 Li at 2.03–2.26 Å
O ×2 at 0.6938 0.5000 0.5394; neighbours 2 Mn at 1.91 Å, 1 Co at 2.03 Å, 3 Li at 2.08–2.16 Å
O ×2 at 0.9453 0.0000 0.6588; neighbours 3 Co at 1.91–1.93 Å, 3 Li at 2.14 Å
O ×2 at 0.6943 0.0000 0.7776; neighbours 1 Mn at 1.89 Å, 2 Co at 1.97 Å, 3 Li at 2.05–2.07 Å
O ×2 at 0.9446 0.5000 0.9106; neighbours 2 Mn at 1.92 Å, 1 Co at 1.94 Å, 3 Li at 2.13–2.38 Å
O ×2 at 0.6900 0.5000 0.0190; neighbours 1 Co at 1.84 Å, 5 Li at 1.85–2.04 Å
O ×2 at 0.9468 0.0000 0.1577; neighbours 1 Mn at 1.89 Å, 2 Co at 1.93 Å, 3 Li at 2.15–2.32 Å
Volume 259.1 Å³ per formula unit, formation energy -59.34 eV per formula unit

Li9Co5Mn2O16
Space group P-1 (No. 2), 32 atoms in the conventional cell
Cell: a = 4.879 Å, b = 5.634 Å, c = 9.538 Å, α = 81.55 °, β = 85.06 °, γ = 89.97 °
Li ×2 at 0.3718 0.7947 0.7760; neighbours 6 O at 1.93–2.30 Å
Li ×2 at 0.1427 0.4460 0.2251; neighbours 6 O at 1.90–2.29 Å
Li ×2 at 0.8727 0.0593 0.7680; neighbours 6 O at 1.91–2.22 Å
Li ×2 at 0.3749 0.3172 0.7741; neighbours 6 O at 1.94–2.28 Å
Li ×1 at 0.5000 0.5000 0.0000; neighbours 6 O at 2.01–2.04 Å
Mn ×2 at 0.7498 0.8721 0.5004; neighbours 6 O at 1.90–1.93 Å
Co ×2 at 0.9998 0.7477 0.9999; neighbours 6 O at 1.90–1.94 Å
Co ×2 at 0.7502 0.3756 0.4995; neighbours 6 O at 1.91–1.93 Å
Co ×1 at 0.5000 0.0000 0.0000; neighbours 6 O at 1.89–1.91 Å
O ×2 at 0.5643 0.0978 0.6085; neighbours 2 Mn at 1.92 Å, 1 Co at 1.93 Å, 3 Li at 2.22–2.30 Å
O ×2 at 0.3091 0.7366 0.1117; neighbours 2 Co at 1.89–1.92 Å, 4 Li at 1.91–2.01 Å
O ×2 at 0.0651 0.3476 0.6070; neighbours 1 Mn at 1.90 Å, 2 Co at 1.91 Å, 3 Li at 2.21–2.28 Å
O ×2 at 0.0652 0.8500 0.6091; neighbours 2 Mn at 1.92 Å, 1 Co at 1.93 Å, 3 Li at 2.20–2.29 Å
O ×2 at 0.8348 0.4717 0.1148; neighbours 4 Li at 1.90–2.04 Å, 2 Co at 1.90 Å
O ×2 at 0.5657 0.5969 0.6089; neighbours 1 Mn at 1.91 Å, 2 Co at 1.92 Å, 3 Li at 2.20–2.22 Å
O ×2 at 0.3090 0.2073 0.1122; neighbours 2 Co at 1.89–1.92 Å, 4 Li at 1.92–2.01 Å
O ×2 at 0.8117 0.9724 0.1100; neighbours 3 Co at 1.91–1.94 Å, 3 Li at 1.99 Å
Volume 258.4 Å³ per formula unit, formation energy -59.37 eV per formula unit

Li7Co3Mn2O12
Space group P2 (No. 3), 24 atoms in the conventional cell
Cell: a = 4.854 Å, b = 8.432 Å, c = 4.954 Å, β = 108.92 °
Li ×1 at 0.5000 0.8348 0.0000; neighbours 6 O at 1.97–2.14 Å
Li ×1 at 0.0000 0.6815 0.0000; neighbours 6 O at 2.03–2.18 Å
Li ×1 at 0.5000 0.5025 0.0000; neighbours 6 O at 1.98–2.10 Å
Li ×1 at 0.0000 0.3273 0.0000; neighbours 6 O at 2.05–2.11 Å
Li ×1 at 0.5000 0.1629 0.0000; neighbours 6 O at 1.97–2.11 Å
Li ×1 at 0.0000 0.9919 0.0000; neighbours 6 O at 2.05–2.14 Å
Li ×1 at 0.0000 0.8357 0.5000; neighbours 6 O at 2.00–2.03 Å
Mn ×1 at 0.5000 0.9949 0.5000; neighbours 6 O at 1.86–1.96 Å
Mn ×1 at 0.0000 0.5052 0.5000; neighbours 6 O at 1.85–1.95 Å
Co ×1 at 0.5000 0.6680 0.5000; neighbours 6 O at 1.91–1.94 Å
Co ×1 at 0.5000 0.3324 0.5000; neighbours 6 O at 1.91 Å
Co ×1 at 0.0000 0.1649 0.5000; neighbours 6 O at 1.89–1.93 Å
O ×2 at 0.7477 0.0098 0.2741; neighbours 1 Co at 1.89 Å, 1 Mn at 1.89 Å, 4 Li at 1.97–2.11 Å
O ×2 at 0.2786 0.8349 0.2705; neighbours 1 Mn at 1.86 Å, 1 Co at 1.91 Å, 4 Li at 1.97–2.05 Å
O ×2 at 0.7544 0.6549 0.2729; neighbours 1 Mn at 1.85 Å, 1 Co at 1.92 Å, 4 Li at 1.98–2.14 Å
O ×2 at 0.2585 0.4988 0.2811; neighbours 1 Mn at 1.91 Å, 2 Co at 1.92–1.94 Å, 3 Li at 2.09–2.18 Å
O ×2 at 0.7601 0.3337 0.2804; neighbours 2 Co at 1.92–1.93 Å, 1 Mn at 1.95 Å, 3 Li at 2.08–2.11 Å
O ×2 at 0.2591 0.1673 0.2811; neighbours 2 Co at 1.91 Å, 1 Mn at 1.96 Å, 3 Li at 2.05–2.14 Å
Volume 191.8 Å³ per formula unit, formation energy -47.29 eV per formula unit

Li9Co5Mn2O16
Space group Pm (No. 6), 32 atoms in the conventional cell
Cell: a = 8.086 Å, b = 2.810 Å, c = 11.459 Å, β = 90.57 °
Li ×1 at 0.7409 0.5000 0.1342; neighbours 6 O at 2.02–2.21 Å
Li ×1 at 0.2492 0.5000 0.3793; neighbours 6 O at 1.95–2.13 Å
Li ×1 at 0.7460 0.5000 0.6144; neighbours 6 O at 2.00–2.20 Å
Li ×1 at 0.4933 0.0000 0.0028; neighbours 6 O at 1.89–2.13 Å
Li ×1 at 0.0061 0.0000 0.2569; neighbours 6 O at 2.03–2.17 Å
Li ×1 at 0.4786 0.0000 0.5070; neighbours 6 O at 2.04–2.30 Å
Li ×1 at 0.2624 0.5000 0.8637; neighbours 6 O at 1.90–2.27 Å
Li ×1 at 0.0294 0.0000 0.7351; neighbours 6 O at 1.92–2.33 Å
Li ×1 at 0.2506 0.5000 0.6283; neighbours 6 O at 2.00–2.08 Å
Mn ×1 at 0.0082 0.0000 0.0018; neighbours 6 O at 1.93–2.19 Å, 2 Mn at 2.81 Å
Mn ×1 at 0.7411 0.5000 0.8731; neighbours 6 O at 1.85–1.96 Å, 2 Mn at 2.81 Å
Co ×1 at 0.5002 0.0000 0.2538; neighbours 6 O at 1.91–1.92 Å
Co ×1 at 0.0043 0.0000 0.4996; neighbours 6 O at 1.79–1.97 Å
Co ×1 at 0.4929 0.0000 0.7447; neighbours 6 O at 1.84–2.04 Å
Co ×1 at 0.2579 0.5000 0.1275; neighbours 6 O at 1.89–1.98 Å
Co ×1 at 0.7491 0.5000 0.3755; neighbours 6 O at 1.90–1.93 Å
O ×1 at 0.0131 0.5000 0.1176; neighbours 2 Mn at 1.93 Å, 1 Co at 1.98 Å, 3 Li at 2.13–2.21 Å
O ×1 at 0.5119 0.5000 0.3663; neighbours 3 Co at 1.91 Å, 3 Li at 2.13–2.16 Å
O ×1 at 0.9943 0.5000 0.6091; neighbours 2 Co at 1.89 Å, 4 Li at 2.01–2.08 Å
O ×1 at 0.7386 0.0000 0.9874; neighbours 3 Mn at 1.92–2.19 Å, 3 Li at 1.99–2.19 Å
O ×1 at 0.2630 0.0000 0.2402; neighbours 3 Co at 1.91 Å, 3 Li at 2.09–2.13 Å
O ×1 at 0.7616 0.0000 0.4869; neighbours 3 Co at 1.90–1.97 Å, 3 Li at 2.03–2.30 Å
O ×1 at 0.5127 0.5000 0.8637; neighbours 1 Mn at 1.85 Å, 2 Co at 1.96 Å, 3 Li at 2.02–2.13 Å
O ×1 at 0.2654 0.0000 0.7522; neighbours 1 Co at 1.84 Å, 5 Li at 1.90–2.00 Å
O ×1 at 0.4908 0.5000 0.1403; neighbours 3 Co at 1.89–1.92 Å, 3 Li at 2.02–2.11 Å
O ×1 at 0.9858 0.5000 0.3839; neighbours 3 Co at 1.92–1.94 Å, 3 Li at 2.03–2.13 Å
O ×1 at 0.5014 0.5000 0.6358; neighbours 2 Co at 1.88 Å, 4 Li at 2.00–2.04 Å
O ×1 at 0.2604 0.0000 0.0143; neighbours 3 Li at 1.89–2.23 Å, 2 Co at 1.91 Å, 1 Mn at 2.04 Å
O ×1 at 0.7377 0.0000 0.2607; neighbours 3 Co at 1.92 Å, 3 Li at 2.02–2.17 Å
O ×1 at 0.2257 0.0000 0.4957; neighbours 1 Co at 1.79 Å, 5 Li at 1.95–2.08 Å
O ×1 at 0.9834 0.5000 0.8861; neighbours 3 Mn at 1.94–1.96 Å, 3 Li at 2.26 Å
O ×1 at 0.7442 0.0000 0.7621; neighbours 2 Mn at 1.89 Å, 1 Co at 2.04 Å, 3 Li at 2.20–2.33 Å
Volume 260.3 Å³ per formula unit, formation energy -58.93 eV per formula unit

Li4Co2MnO7
Space group Cm (No. 8), 56 atoms in the conventional cell
Cell: a = 28.361 Å, b = 2.803 Å, c = 5.713 Å, β = 96.65 °
Li ×2 at 0.9994 0.0000 0.4992; neighbours 6 O at 2.00–2.10 Å
Li ×2 at 0.5824 0.0000 0.7826; neighbours 6 O at 1.88–2.44 Å
Li ×2 at 0.6478 0.5000 0.0710; neighbours 6 O at 1.98–2.29 Å
Li ×2 at 0.9248 0.5000 0.2153; neighbours 6 O at 1.99–2.13 Å
Li ×2 at 0.8536 0.0000 0.9250; neighbours 6 O at 1.99–2.17 Å
Li ×2 at 0.7836 0.5000 0.6422; neighbours 6 O at 1.92–2.16 Å
Li ×2 at 0.7126 0.0000 0.3713; neighbours 6 O at 2.04–2.18 Å
Li ×2 at 0.6468 0.5000 0.5776; neighbours 6 O at 1.94–2.16 Å
Mn ×2 at 0.9985 0.0000 0.9962; neighbours 6 O at 1.92 Å, 2 Mn at 2.80 Å
Mn ×2 at 0.5749 0.0000 0.2921; neighbours 6 O at 1.74–2.11 Å, 2 Mn at 2.80 Å
Co ×2 at 0.7138 0.0000 0.8554; neighbours 6 O at 1.82–1.97 Å
Co ×2 at 0.7857 0.5000 0.1438; neighbours 6 O at 1.89–1.93 Å
Co ×2 at 0.8564 0.0000 0.4281; neighbours 6 O at 1.89–1.93 Å
Co ×2 at 0.9272 0.5000 0.7113; neighbours 6 O at 1.89–1.94 Å
O ×2 at 0.9961 0.5000 0.7631; neighbours 2 Mn at 1.93 Å, 1 Co at 1.94 Å, 3 Li at 2.07–2.44 Å
O ×2 at 0.5667 0.5000 0.0490; neighbours 3 Mn at 1.92–1.97 Å, 3 Li at 2.15–2.29 Å
O ×2 at 0.6364 0.0000 0.3133; neighbours 1 Mn at 1.74 Å, 5 Li at 2.02–2.15 Å
O ×2 at 0.9250 0.0000 0.4848; neighbours 3 Co at 1.90–1.93 Å, 3 Li at 2.08–2.10 Å
O ×2 at 0.8543 0.5000 0.1993; neighbours 3 Co at 1.91–1.93 Å, 3 Li at 1.99–2.10 Å
O ×2 at 0.7834 0.0000 0.9154; neighbours 3 Co at 1.91–1.97 Å, 3 Li at 1.99–2.10 Å
O ×2 at 0.7157 0.5000 0.6323; neighbours 2 Co at 1.90 Å, 4 Li at 1.92–2.04 Å
O ×2 at 0.5002 0.0000 0.2279; neighbours 3 Mn at 1.92–2.11 Å, 3 Li at 2.09–2.13 Å
O ×2 at 0.5701 0.5000 0.5092; neighbours 2 Mn at 1.89 Å, 4 Li at 2.00–2.16 Å
O ×2 at 0.6491 0.0000 0.8267; neighbours 1 Co at 1.82 Å, 5 Li at 1.88–1.99 Å
O ×2 at 0.9306 0.0000 0.9447; neighbours 1 Mn at 1.92 Å, 2 Co at 1.93 Å, 3 Li at 2.11–2.17 Å
O ×2 at 0.8601 0.5000 0.6588; neighbours 3 Co at 1.89–1.92 Å, 3 Li at 2.09–2.16 Å
O ×2 at 0.7894 0.0000 0.3738; neighbours 3 Co at 1.89–1.92 Å, 3 Li at 2.10–2.18 Å
O ×2 at 0.7187 0.5000 0.0905; neighbours 3 Co at 1.89–1.93 Å, 3 Li at 2.00–2.15 Å
Volume 112.8 Å³ per formula unit, formation energy -26.41 eV per formula unit

Li4CoMn3O8
Space group P2/m (No. 10), 16 atoms in the conventional cell
Cell: a = 5.191 Å, b = 5.609 Å, c = 5.205 Å, β = 113.34 °
Li ×1 at 0.0000 0.5000 0.0000; neighbours 6 O at 2.08–2.14 Å
Li ×1 at 0.0000 0.0000 0.0000; neighbours 6 O at 2.08–2.37 Å
Li ×2 at 0.0000 0.7500 0.5000; neighbours 6 O at 2.09–2.14 Å
Mn ×1 at 0.5000 0.5000 0.5000; neighbours 6 O at 1.93–2.21 Å
Mn ×2 at 0.5000 0.7488 0.0000; neighbours 6 O at 1.91–2.21 Å, 2 Mn at 2.79–2.82 Å
Co ×1 at 0.5000 0.0000 0.5000; neighbours 6 O at 1.92–1.97 Å
O ×2 at 0.7335 0.5000 0.2249; neighbours 3 Mn at 1.91–2.21 Å, 3 Li at 2.09–2.14 Å
O ×2 at 0.7074 0.0000 0.2535; neighbours 2 Mn at 1.94 Å, 1 Co at 1.97 Å, 3 Li at 2.09–2.37 Å
O ×4 at 0.7356 0.7512 0.7270; neighbours 1 Co at 1.92 Å, 2 Mn at 1.93–2.21 Å, 3 Li at 2.08–2.14 Å
Volume 139.1 Å³ per formula unit, formation energy -33.02 eV per formula unit

Li9Co5Mn2O16
Space group Cm (No. 8), 64 atoms in the conventional cell
Cell: a = 19.003 Å, b = 2.830 Å, c = 9.809 Å, β = 94.71 °
Li ×2 at 0.6193 0.0000 0.9338; neighbours 6 O at 1.92–2.21 Å
Li ×2 at 0.8834 0.0000 0.8055; neighbours 6 O at 1.87–2.23 Å
Li ×2 at 0.6132 0.5000 0.6838; neighbours 6 O at 1.89–2.29 Å
Li ×2 at 0.8760 0.5000 0.5591; neighbours 6 O at 1.96–2.18 Å
Li ×2 at 0.6174 0.0000 0.4385; neighbours 6 O at 1.89–2.27 Å
Li ×2 at 0.8818 0.0000 0.3167; neighbours 6 O at 1.94–2.23 Å
Li ×2 at 0.6249 0.5000 0.1944; neighbours 6 O at 1.95–2.20 Å
Li ×2 at 0.8806 0.5000 0.0740; neighbours 6 O at 2.00–2.24 Å
Li ×2 at 0.5028 0.0000 0.7530; neighbours 6 O at 2.02–2.12 Å
Mn ×2 at 0.5016 0.5000 0.9952; neighbours 6 O at 1.79–1.98 Å
Mn ×2 at 0.7504 0.5000 0.8738; neighbours 6 O at 1.89–1.92 Å
Co ×2 at 0.7491 0.0000 0.6214; neighbours 6 O at 1.90–1.97 Å
Co ×2 at 0.9948 0.0000 0.5228; neighbours 6 O at 1.77–2.29 Å
Co ×2 at 0.7502 0.5000 0.3729; neighbours 6 O at 1.90–1.93 Å
Co ×2 at 0.5007 0.0000 0.2496; neighbours 6 O at 1.87–1.94 Å
Co ×2 at 0.7511 0.0000 0.1247; neighbours 6 O at 1.89–1.96 Å
O ×2 at 0.5555 0.0000 0.0909; neighbours 2 Mn at 1.94 Å, 1 Co at 1.94 Å, 3 Li at 2.04–2.13 Å
O ×2 at 0.8051 0.0000 0.9626; neighbours 2 Mn at 1.92 Å, 1 Co at 1.96 Å, 3 Li at 2.23 Å
O ×2 at 0.5591 0.5000 0.8599; neighbours 1 Mn at 1.79 Å, 5 Li at 1.92–2.08 Å
O ×2 at 0.8025 0.5000 0.7180; neighbours 1 Mn at 1.89 Å, 2 Co at 1.94 Å, 3 Li at 2.18–2.21 Å
O ×2 at 0.5632 0.0000 0.5912; neighbours 4 Li at 1.89–2.03 Å, 2 Co at 2.00 Å
O ×2 at 0.8021 0.0000 0.4659; neighbours 3 Co at 1.90–1.91 Å, 3 Li at 2.14–2.19 Å
O ×2 at 0.5561 0.5000 0.3313; neighbours 3 Co at 1.90–2.29 Å, 3 Li at 1.95–2.07 Å
O ×2 at 0.8037 0.5000 0.2138; neighbours 3 Co at 1.90–1.93 Å, 3 Li at 2.08–2.23 Å
O ×2 at 0.6962 0.0000 0.7861; neighbours 2 Mn at 1.91 Å, 1 Co at 1.97 Å, 3 Li at 2.14–2.29 Å
O ×2 at 0.9340 0.0000 0.6502; neighbours 1 Co at 1.77 Å, 5 Li at 1.87–2.12 Å
O ×2 at 0.6979 0.5000 0.5303; neighbours 3 Co at 1.90 Å, 3 Li at 2.22–2.29 Å
O ×2 at 0.9425 0.5000 0.3947; neighbours 3 Co at 1.87–2.09 Å, 3 Li at 1.94–2.13 Å
O ×2 at 0.6977 0.0000 0.2789; neighbours 3 Co at 1.89–1.92 Å, 3 Li at 2.10–2.27 Å
O ×2 at 0.9457 0.0000 0.1564; neighbours 2 Co at 1.94 Å, 1 Mn at 1.98 Å, 3 Li at 2.01–2.06 Å
O ×2 at 0.6975 0.5000 0.0308; neighbours 1 Mn at 1.91 Å, 2 Co at 1.93 Å, 3 Li at 2.20 Å
O ×2 at 0.9436 0.5000 0.9200; neighbours 2 Mn at 1.91 Å, 4 Li at 2.00–2.09 Å
Volume 262.9 Å³ per formula unit, formation energy -59.60 eV per formula unit